Relaxed crystal structures (calculated, from a machine-learned potential, ±0.05 eV per atom)

### IrZn3
Space group I4/mmm (No. 139), 8 atoms in the conventional cell
Cell: a = 3.684 Å, c = 8.074 Å
Zn ×4 at 0.0000 0.5000 0.2500; neighbours 8 Zn at 2.60–2.73 Å, 4 Ir at 2.73 Å
Zn ×2 at 0.0000 0.0000 0.5000; neighbours 4 Ir at 2.60 Å, 8 Zn at 2.73 Å
Ir ×2 at 0.5000 0.5000 0.5000; neighbours 12 Zn at 2.60–2.73 Å
Volume 54.8 Å³ per formula unit, formation energy -1.00 eV per formula unit

---

### Ir2Zn11
Space group I-43m (No. 217), 52 atoms in the conventional cell
Cell: a = 9.069 Å
Zn ×24 at 0.1924 0.5431 0.1924; neighbours 2 Ir at 2.58–2.61 Å, 9 Zn at 2.63–3.00 Å
Zn ×8 at 0.1049 0.1049 0.1049; neighbours 9 Zn at 2.64–2.69 Å, 3 Ir at 2.67 Å
Zn ×12 at 0.0000 0.0000 0.3555; neighbours 11 Zn at 2.62–3.00 Å, 2 Ir at 2.77 Å
Ir ×8 at 0.6732 0.3268 0.6732; neighbours 12 Zn at 2.58–2.77 Å
Volume 186.5 Å³ per formula unit, formation energy -2.96 eV per formula unit

---

### ZrIr2Zn
Space group Fm-3m (No. 225), 16 atoms in the conventional cell
Cell: a = 6.279 Å
Zr ×4 at 0.5000 0.0000 0.0000; neighbours 8 Ir at 2.72 Å, 6 Zn at 3.14 Å
Zn ×4 at 0.5000 0.0000 0.5000; neighbours 8 Ir at 2.72 Å, 6 Zr at 3.14 Å
Ir ×8 at 0.2500 0.7500 0.7500; neighbours 4 Zn at 2.72 Å, 4 Zr at 2.72 Å, 6 Ir at 3.14 Å
Volume 61.9 Å³ per formula unit, formation energy -2.76 eV per formula unit

---

### ZrIr
Space group P4/mmm (No. 123), 2 atoms in the conventional cell
Cell: a = 3.096 Å, c = 3.627 Å
Zr ×1 at 0.0000 0.0000 0.5000; neighbours 8 Ir at 2.84 Å, 6 Zr at 3.10–3.63 Å
Ir ×1 at 0.5000 0.5000 0.0000; neighbours 8 Zr at 2.84 Å, 4 Ir at 3.10 Å
Volume 34.8 Å³ per formula unit, formation energy -1.59 eV per formula unit

---

### ZrIr
Space group Pm-3m (No. 221), 2 atoms in the conventional cell
Cell: a = 3.275 Å
Zr ×1 at 0.5000 0.5000 0.5000; neighbours 8 Ir at 2.84 Å, 6 Zr at 3.27 Å
Ir ×1 at 0.0000 0.0000 0.0000; neighbours 8 Zr at 2.84 Å, 6 Ir at 3.27 Å
Volume 35.1 Å³ per formula unit, formation energy -1.56 eV per formula unit

---

### Zr5Ir3
Space group P6_122 (No. 178), 48 atoms in the conventional cell
Cell: a = 7.883 Å, c = 17.143 Å
Zr ×12 at 0.2373 0.2314 0.8270; neighbours 5 Ir at 2.71–3.62 Å, 10 Zr at 3.16–3.54 Å
Zr ×6 at 0.3455 0.6909 0.7500; neighbours 6 Ir at 2.76–2.94 Å, 9 Zr at 2.92–3.87 Å
Zr ×6 at 0.2470 0.0000 0.0000; neighbours 5 Ir at 2.74–2.87 Å, 10 Zr at 3.27–3.79 Å
Zr ×6 at 0.3709 0.7417 0.2500; neighbours 6 Ir at 2.74–2.94 Å, 9 Zr at 2.92–3.87 Å
Ir ×12 at 0.4148 0.3954 0.0232; neighbours 9 Zr at 2.74–3.62 Å, 1 Ir at 2.95 Å
Ir ×6 at 0.3886 0.0000 0.5000; neighbours 9 Zr at 2.71–3.01 Å, 2 Ir at 2.95 Å
Volume 153.8 Å³ per formula unit, formation energy -5.90 eV per formula unit